Relaxed crystal structures (calculated, machine-learned potential, ±0.05 eV per atom)

### Li5Ca7Sn11
Space group Cmcm (No. 63), 92 atoms in the conventional cell
Cell: a = 4.598 Å, b = 17.026 Å, c = 31.434 Å
Li ×8; neighbours 4 Sn at 2.78–2.86 Å, 1 Li at 3.07 Å, 5 Ca at 3.33–3.65 Å
Li ×4; neighbours 5 Sn at 2.85–2.97 Å, 5 Ca at 3.29–3.67 Å
Li ×8; neighbours 5 Sn at 2.86–3.23 Å, 1 Li at 3.07 Å, 2 Ca at 3.34–3.39 Å
Ca ×8; neighbours 7 Sn at 3.19–3.88 Å, 2 Li at 3.65 Å, 3 Ca at 3.71–4.22 Å
Ca ×8; neighbours 7 Sn at 3.25–3.49 Å, 3 Li at 3.39–3.67 Å, 3 Ca at 3.71–4.22 Å
Ca ×8; neighbours 8 Sn at 3.28–3.41 Å, 4 Li at 3.33–3.42 Å, 3 Ca at 3.84–4.22 Å
Ca ×4; neighbours 1 Li at 3.29 Å, 10 Sn at 3.30–3.38 Å, 2 Ca at 3.91 Å
Sn ×8; neighbours 2 Sn at 2.81–2.88 Å, 3 Li at 2.86–2.97 Å, 3 Ca at 3.25–3.38 Å
Sn ×8; neighbours 2 Sn at 2.88 Å, 6 Ca at 3.25–3.49 Å
Sn ×8; neighbours 2 Sn at 2.88–2.93 Å, 2 Li at 3.23 Å, 6 Ca at 3.33–3.88 Å
Sn ×8; neighbours 5 Li at 2.78–2.89 Å, 1 Sn at 2.88 Å, 3 Ca at 3.19–3.28 Å
Sn ×8; neighbours 1 Li at 2.80 Å, 2 Sn at 2.86–2.93 Å, 6 Ca at 3.22–3.35 Å
Sn ×4; neighbours 1 Li at 2.85 Å, 2 Sn at 2.89 Å, 6 Ca at 3.25–3.30 Å
Volume 615.1 Å³ per formula unit, formation energy -12.28 eV per formula unit

### Li2SrCa
Space group Fm-3m (No. 225), 16 atoms in the conventional cell
Cell: a = 8.225 Å
Sr ×4; neighbours 8 Li at 3.56 Å, 6 Ca at 4.11 Å
Li ×8; neighbours 4 Ca at 3.56 Å, 4 Sr at 3.56 Å
Ca ×4; neighbours 8 Li at 3.56 Å, 6 Sr at 4.11 Å
Volume 139.1 Å³ per formula unit, formation energy 0.05 eV per formula unit
Same arrangement of atoms: Mg2LaSc, PmYIn2, PmLuIn2, Mg2YTm

### LiCa2Tl
Space group Fm-3m (No. 225), 16 atoms in the conventional cell
Cell: a = 7.645 Å
Li ×4; neighbours 8 Ca at 3.31 Å
Ca ×8; neighbours 4 Li at 3.31 Å, 4 Tl at 3.31 Å, 6 Ca at 3.82 Å
Tl ×4; neighbours 8 Ca at 3.31 Å
Volume 111.7 Å³ per formula unit, formation energy -1.38 eV per formula unit
Same arrangement of atoms: Yb2TlSn, Yb2PdAu, LiLa2Cd, Eu2TlSn

### LiCaTl2
Space group Fm-3m (No. 225), 16 atoms in the conventional cell
Cell: a = 7.285 Å
Li ×4; neighbours 8 Tl at 3.15 Å, 6 Ca at 3.64 Å
Ca ×4; neighbours 8 Tl at 3.15 Å, 6 Li at 3.64 Å
Tl ×8; neighbours 4 Li at 3.15 Å, 4 Ca at 3.15 Å
Volume 96.7 Å³ per formula unit, formation energy -1.49 eV per formula unit
Same arrangement of atoms: PuAu2Pb, MgTbTl2, Mg2LaPr, CaGdPd2